## Crystal structures (calculated, ±1.2 kcal/mol per atom)

### Li2MgGa
Space group F-43m (No. 216), 16 atoms in the conventional cell
Cell: a = 6.509 Å
Li ×4 at 0.7500 0.2500 0.7500; neighbours 4 Mg at 2.82 Å, 4 Li at 2.82 Å
Li ×4 at 0.5000 0.0000 0.0000; neighbours 4 Li at 2.82 Å, 4 Ga at 2.82 Å, 6 Mg at 3.25 Å
Mg ×4 at 0.0000 0.5000 0.5000; neighbours 10 Li at 2.82–3.25 Å, 4 Ga at 2.82 Å
Ga ×4 at 0.7500 0.2500 0.2500; neighbours 4 Mg at 2.82 Å, 4 Li at 2.82 Å
Volume 69.0 Å³ per formula unit, formation energy −21 kcal/mol

### LiMg2Ga
Space group Fm-3m (No. 225), 16 atoms in the conventional cell
Cell: a = 6.631 Å
Li ×4 at 0.5000 0.0000 0.0000; neighbours 8 Mg at 2.87 Å
Mg ×8 at 0.7500 0.7500 0.7500; neighbours 4 Li at 2.87 Å, 4 Ga at 2.87 Å, 6 Mg at 3.32 Å
Ga ×4 at 0.5000 0.5000 0.0000; neighbours 8 Mg at 2.87 Å
Volume 72.9 Å³ per formula unit, formation energy −17 kcal/mol

### LiMg6Ga
Space group Amm2 (No. 38), 16 atoms in the conventional cell
Cell: a = 4.991 Å, b = 6.254 Å, c = 10.765 Å
Li ×2 at 0.5000 0.5000 0.6687; neighbours 10 Mg at 3.05–3.18 Å, 2 Ga at 3.05 Å
Mg ×4 at 0.5000 0.2553 0.9135; neighbours 2 Li at 3.05–3.18 Å, 2 Ga at 3.06 Å, 8 Mg at 3.06–3.19 Å
Mg ×2 at 0.5000 0.5000 0.1652; neighbours 10 Mg at 3.07–3.11 Å, 2 Li at 3.13 Å
Mg ×4 at 0.0000 0.2466 0.0869; neighbours 2 Ga at 3.05–3.17 Å, 2 Li at 3.06 Å, 8 Mg at 3.07–3.17 Å
Mg ×2 at 0.0000 0.5000 0.3340; neighbours 10 Mg at 3.08–3.13 Å, 2 Ga at 3.13 Å
Ga ×2 at 0.0000 0.5000 0.8318; neighbours 2 Li at 3.05 Å, 10 Mg at 3.05–3.17 Å
Volume 168.0 Å³ per formula unit, formation energy −9 kcal/mol

### LiMg6GaO8
Space group P4/mmm (No. 123), 16 atoms in the conventional cell
Cell: a = 4.134 Å, c = 8.378 Å
Li ×1 at 0.0000 0.0000 0.0000; neighbours 6 O at 2.07–2.15 Å
Mg ×1 at 0.0000 0.0000 0.5000; neighbours 6 O at 2.04–2.07 Å
Mg ×1 at 0.5000 0.5000 0.5000; neighbours 6 O at 2.07–2.21 Å
Mg ×4 at 0.5000 0.0000 0.7542; neighbours 6 O at 2.06–2.13 Å
Ga ×1 at 0.5000 0.5000 0.0000; neighbours 6 O at 1.98–2.07 Å
O ×2 at 0.0000 0.0000 0.7431; neighbours 5 Mg at 2.04–2.07 Å, 1 Li at 2.15 Å
O ×2 at 0.5000 0.5000 0.7635; neighbours 1 Ga at 1.98 Å, 5 Mg at 2.07–2.21 Å
O ×2 at 0.5000 0.0000 0.0000; neighbours 2 Mg at 2.06 Å, 2 Ga at 2.07 Å, 2 Li at 2.07 Å
O ×2 at 0.5000 0.0000 0.5000; neighbours 6 Mg at 2.07–2.13 Å
Volume 143.2 Å³ per formula unit, formation energy −1065 kcal/mol

## Crystal structures (±5 kJ/mol per atom)

MgGa
Space group R-3m (No. 166), 6 atoms in the conventional cell
Cell: a = 3.156 Å, c = 13.397 Å
Mg ×3 at 0.6667 0.3333 0.8333
Ga ×3 at 0.3333 0.6667 0.6667
Volume 38.5 Å³ per formula unit, formation energy -19 kJ/mol
Same arrangement of atoms: CaMg

Mg2Ga
Space group Cmcm (No. 63), 12 atoms in the conventional cell
Cell: a = 9.431 Å, b = 5.063 Å, c = 5.066 Å
Mg ×8 at 0.1596 0.1920 0.7500
Ga ×4 at 0.0000 0.6842 0.7500
Volume 60.5 Å³ per formula unit, formation energy -19 kJ/mol

MgGa
Space group P4/mmm (No. 123), 2 atoms in the conventional cell
Cell: a = 3.033 Å, c = 4.058 Å
Mg ×1 at 0.0000 0.0000 0.0000
Ga ×1 at 0.5000 0.5000 0.5000
Volume 37.3 Å³ per formula unit, formation energy -26 kJ/mol
Same arrangement of atoms: SrCa, MgAl, MgHf, CrPt

MgGa
Space group Amm2 (No. 38), 12 atoms in the conventional cell
Cell: a = 4.708 Å, b = 3.212 Å, c = 15.191 Å
Mg ×2 at 0.5000 0.5000 0.1793
Mg ×2 at 0.0000 0.5000 0.3756
Mg ×2 at 0.0000 0.5000 0.0510
Ga ×2 at 0.5000 0.0000 0.0024
Ga ×2 at 0.5000 0.0000 0.3413
Ga ×2 at 0.0000 0.0000 0.2160
Volume 38.3 Å³ per formula unit, formation energy -18 kJ/mol

## Polymorphs of MnGa (±0.3 kcal/mol)

1) R-3m, 28.3 Å³ per formula unit, relative energy 1.7 kcal/mol; a = 12.651 Å, c = 7.955 Å
   Mn (0.786, 0.571, 0.401): 7 Ga at 2.57–2.83 Å, 6 Mn at 2.72–3.29 Å
   Mn (0.074, 0.926, 0.746): 7 Mn at 2.54–3.29 Å, 6 Ga at 2.59–2.73 Å
   Mn (0.000, 0.000, 0.500): 6 Mn at 2.54 Å, 6 Ga at 2.61 Å
   Ga (0.116, 0.884, 0.423): 6 Mn at 2.57–2.83 Å, 5 Ga at 2.64–2.96 Å
   Ga (0.620, 0.000, 0.500): 6 Mn at 2.58–2.63 Å, 5 Ga at 2.84–3.03 Å
   Ga (0.000, 0.000, 0.000): 12 Mn at 2.59–2.66 Å
2) P4/mmm, 27.2 Å³ per formula unit, relative energy 0.0 kcal/mol; a = 2.707 Å, c = 3.716 Å
   Mn (0.000, 0.000, 0.500): 8 Ga at 2.67 Å, 6 Mn at 2.71–3.72 Å
   Ga (0.500, 0.500, 0.000): 8 Mn at 2.67 Å, 4 Ga at 2.71 Å
3) P-6m2, 28.9 Å³ per formula unit, relative energy 3.3 kcal/mol; a = 2.828 Å, c = 4.165 Å
   Mn (0.333, 0.667, 0.500): 6 Ga at 2.65 Å, 6 Mn at 2.83 Å
   Ga (0.667, 0.333, 0.000): 6 Mn at 2.65 Å, 6 Ga at 2.83 Å

## Polymorphs of Mg6MnGa (±1.2 kcal/mol)

A) Amm2, 163.2 Å³ per formula unit, energy above the lowest 0.0 kcal/mol; a = 4.932 Å, b = 6.190 Å, c = 10.692 Å
   Mg (0.500, 0.253, 0.085): 2 Mn at 3.03–3.14 Å, 2 Ga at 3.05 Å, 8 Mg at 3.05–3.13 Å
   Mg (0.500, 0.500, 0.833): 10 Mg at 3.04–3.09 Å, 2 Mn at 3.10 Å
   Mg (0.000, 0.245, 0.914): 2 Ga at 2.99–3.19 Å, 2 Mn at 3.03 Å, 8 Mg at 3.03–3.16 Å
   Mg (0.000, 0.500, 0.667): 10 Mg at 3.04–3.11 Å, 2 Ga at 3.10 Å
   Mn (0.500, 0.500, 0.330): 2 Ga at 2.98 Å, 10 Mg at 3.03–3.14 Å
   Ga (0.000, 0.500, 0.173): 2 Mn at 2.98 Å, 10 Mg at 2.99–3.19 Å
B) Amm2, 163.6 Å³ per formula unit, energy above the lowest 0.3 kcal/mol; a = 4.965 Å, b = 6.153 Å, c = 10.710 Å
   Mg (0.500, 0.249, 0.417): 8 Mg at 3.06–3.09 Å, 2 Mn at 3.07–3.10 Å, 2 Ga at 3.09 Å
   Mg (0.000, 0.752, 0.085): 8 Mg at 3.03–3.15 Å, 2 Mn at 3.05 Å, 2 Ga at 3.06 Å
   Mg (0.000, 0.000, 0.330): 2 Mn at 3.03 Å, 10 Mg at 3.03–3.15 Å
   Mg (0.000, 0.500, 0.331): 2 Ga at 3.03 Å, 10 Mg at 3.05–3.12 Å
   Mn (0.500, 0.000, 0.168): 10 Mg at 3.03–3.10 Å, 2 Ga at 3.08 Å
   Ga (0.500, 0.500, 0.167): 10 Mg at 3.03–3.09 Å, 2 Mn at 3.08 Å